## Crystal structures (computed, ±0.05 eV/atom)

Cd3Co2C12N12
Space group C2/m (No. 12), 58 atoms in the conventional cell
Cell: a = 10.753 Å, b = 10.500 Å, c = 10.786 Å, β = 95.55 °
Cd ×4 at 0.2417 0.0000 0.2307
Cd ×2 at 0.5000 0.0000 0.5000
Co ×4 at 0.2435 0.0000 0.7440
C ×4 at 0.2524 0.0000 0.5716
C ×4 at 0.7496 0.0000 0.0812
C ×4 at 0.4317 0.5000 0.2629
C ×4 at 0.4178 0.0000 0.7433
C ×8 at 0.7606 0.1795 0.2558
N ×4 at 0.2878 0.0000 0.4723
N ×4 at 0.7465 0.0000 0.9736
N ×4 at 0.5394 0.5000 0.2628
N ×4 at 0.5206 0.0000 0.7160
N ×8 at 0.7646 0.2898 0.2581
Volume 606.0 Å³ per formula unit, formation energy 0.326 eV/atom

---

KCdCrC6N6O
Space group F-43m (No. 216), 64 atoms in the conventional cell
Cell: a = 11.050 Å
K ×4 at 0.0000 0.0000 0.5000
Cr ×4 at 0.7500 0.7500 0.7500
Cd ×4 at 0.7500 0.7500 0.2500
C ×24 at 0.9360 0.7500 0.7500
N ×24 at 0.0412 0.7500 0.7500
O ×4 at 0.0000 0.5000 0.5000
Volume 337.3 Å³ per formula unit, formation energy 0.266 eV/atom

---

Cs2CdFeC6N6
Space group Fm-3m (No. 225), 64 atoms in the conventional cell
Cell: a = 10.696 Å
Cs ×8 at 0.2500 0.2500 0.7500
Cd ×4 at 0.5000 0.0000 0.0000
Fe ×4 at 0.0000 0.5000 0.5000
C ×24 at 0.1764 0.0000 0.0000
N ×24 at 0.2858 0.0000 0.0000
Volume 305.9 Å³ per formula unit, formation energy -0.165 eV/atom

---

CdH6CN3I3
Space group Cc (No. 9), 56 atoms in the conventional cell
Cell: a = 8.245 Å, b = 16.124 Å, c = 8.066 Å, β = 105.65 °
Cd ×4 at 0.5371 0.4544 0.0755
H ×4 at 0.0726 0.4115 0.1607
H ×4 at 0.0177 0.3202 0.2455
H ×4 at 0.9391 0.2105 0.8545
H ×4 at 0.9258 0.2060 0.0648
H ×4 at 0.0194 0.3303 0.7457
H ×4 at 0.0782 0.4163 0.8766
C ×4 at 0.0011 0.3173 0.9894
I ×4 at 0.7535 0.0471 0.0639
I ×4 at 0.4801 0.2896 0.9936
I ×4 at 0.2413 0.0478 0.9208
N ×4 at 0.0246 0.3537 0.1419
N ×4 at 0.9524 0.2386 0.9689
N ×4 at 0.0222 0.3602 0.8564
Volume 258.1 Å³ per formula unit, formation energy -0.395 eV/atom